Co2ZnGa polymorphs (calculated, machine-learned potential, ±7 meV/atom)

A) Fm-3m, 47.0 Å³ per formula unit, relative energy 0 meV/atom; a = 5.729 Å
   Zn (0.500, 0.000, 0.000): 8 Co at 2.48 Å, 6 Ga at 2.86 Å
   Ga (0.000, 0.000, 0.000): 8 Co at 2.48 Å, 6 Zn at 2.86 Å
   Co (0.750, 0.250, 0.750): 4 Ga at 2.48 Å, 4 Zn at 2.48 Å, 6 Co at 2.86 Å
B) Imm2, 48.8 Å³ per formula unit, relative energy 110 meV/atom; a = 2.926 Å, b = 4.022 Å, c = 8.298 Å
   Zn (0.000, 0.500, 0.132): 8 Co at 2.49–2.87 Å, 4 Ga at 2.65–2.79 Å, 2 Zn at 2.93 Å
   Ga (0.000, 0.000, 0.365): 8 Co at 2.49–2.92 Å, 4 Zn at 2.65–2.79 Å, 2 Ga at 2.93 Å
   Co (0.500, 0.000, 0.119): 6 Co at 2.44–2.98 Å, 4 Zn at 2.49 Å, 4 Ga at 2.51–2.92 Å
   Co (0.500, 0.500, 0.384): 6 Co at 2.44–2.98 Å, 4 Ga at 2.49 Å, 4 Zn at 2.55–2.87 Å

Ni2ZnGa polymorphs (±3 kJ/mol)

A) Fm-3m, 47.6 Å³ per formula unit, relative energy 0.0 kJ/mol
   Zn: 8 Ni at 2.49 Å, 6 Ga at 2.88 Å
   Ga: 8 Ni at 2.49 Å, 6 Zn at 2.88 Å
   Ni: 4 Ga at 2.49 Å, 4 Zn at 2.49 Å, 6 Ni at 2.88 Å
B) Imm2, 49.0 Å³ per formula unit, relative energy 53.5 kJ/mol
   Zn: 6 Ni at 2.48–2.50 Å, 4 Ga at 2.68–2.71 Å, 2 Zn at 2.71 Å
   Ga: 6 Ni at 2.47–2.50 Å, 4 Zn at 2.68–2.71 Å, 2 Ga at 2.71 Å
   Ni: 3 Ga at 2.47–2.50 Å, 3 Zn at 2.48–2.50 Å, 6 Ni at 2.70–2.71 Å